Crystal structure (computed, from a machine-learned potential, ±0.05 eV per atom)

### Nb3Ni3C
Space group Fd-3m (No. 227), 112 atoms in the conventional cell, origin choice 2
Cell: a = 11.312 Å
Nb ×48 at 0.8750 0.8750 0.6789; neighbours 2 C at 2.16 Å, 6 Ni at 2.72–2.84 Å, 8 Nb at 2.96–3.14 Å
Ni ×16 at 0.0000 0.7500 0.2500; neighbours 6 Ni at 2.44 Å, 6 Nb at 2.84 Å
Ni ×32 at 0.7938 0.9562 0.4562; neighbours 6 Ni at 2.44–2.60 Å, 6 Nb at 2.72–2.83 Å
C ×16 at 0.5000 0.7500 0.2500; neighbours 6 Nb at 2.16 Å
Volume 90.5 Å³ per formula unit, formation energy -2.58 eV per formula unit
Same arrangement of atoms: Mo3Ni3C, Ti3Zn3C, Nb3Co3C, W3Ni3C